Tl2Ba2Sn3O10 polymorphs (calculated, machine-learned potential, ±7 meV/atom)

A) P1, 284.7 Å³ per formula unit, relative energy 0 meV/atom; a = 3.805 Å, b = 3.824 Å, c = 19.691 Å, α = 94.7 °, β = 94.5 °, γ = 90.1 °
   Ba: 9 O at 2.63–3.13 Å
   Tl: 6 O at 1.98–2.96 Å
   Sn: 2 to 5 O at 1.94–2.04 Å
   O: 0 to 2 Sn at 1.94–2.04 Å, 0 to 4 Ba at 2.63–3.13 Å, 0 to 5 Tl at 1.98–2.96 Å

B) Pm, 279.4 Å³ per formula unit, relative energy 13 meV/atom; a = 3.883 Å, b = 3.838 Å, c = 18.749 Å, β = 90.5 °
   Ba: 9 O at 2.69–2.98 Å
   Tl: 4 O at 2.05–2.35 Å
   Sn: 4 to 5 O at 2.00–2.24 Å
   O: 0 to 3 Sn at 2.00–2.24 Å, 0 to 4 Ba at 2.69–2.98 Å, 0 to 3 Tl at 2.05–2.35 Å


Ca2TlSn polymorphs (±3 kJ/mol)

A) Fm-3m, 112.2 Å³ per formula unit, relative energy 14.1 kJ/mol; a = 7.656 Å
   Ca (0.250, 0.250, 0.250): 4 Sn at 3.32 Å, 4 Tl at 3.32 Å, 6 Ca at 3.83 Å
   Tl (0.000, 0.000, 0.000): 8 Ca at 3.32 Å
   Sn (0.500, 0.000, 0.000): 8 Ca at 3.32 Å
B) Amm2, 119.2 Å³ per formula unit, relative energy 0.0 kJ/mol; a = 4.503 Å, b = 4.607 Å, c = 11.489 Å
   Ca (0.000, 0.000, 0.364): 3 Sn at 3.24–3.41 Å, 4 Tl at 3.28 Å, 6 Ca at 3.87–4.14 Å
   Ca (0.500, 0.500, 0.138): 3 Tl at 3.20–3.43 Å, 4 Sn at 3.28 Å, 6 Ca at 3.87–4.14 Å
   Tl (0.500, 0.500, 0.416): 2 Sn at 2.95 Å, 7 Ca at 3.20–3.43 Å
   Sn (0.000, 0.000, 0.082): 2 Tl at 2.95 Å, 7 Ca at 3.24–3.41 Å


TlSn polymorphs (±7 meV/atom)

A) Cm, 54.1 Å³ per formula unit, relative energy 0 meV/atom
   Tl: 6 Tl at 3.33–3.42 Å, 6 Sn at 3.34–3.48 Å
   Sn: 6 Sn at 3.33–3.42 Å, 6 Tl at 3.34–3.48 Å
B) P4/mmm, 54.4 Å³ per formula unit, relative energy 1 meV/atom
   Tl: 4 Tl at 3.24 Å, 8 Sn at 3.46 Å
   Sn: 4 Sn at 3.24 Å, 8 Tl at 3.46 Å